Relaxed crystal structures (computed, machine-learned potential, ±1.2 kcal/mol per atom)

### Mg30CdNbO32
Space group P4/mmm (No. 123), 64 atoms in the conventional cell
Cell: a = 8.443 Å, c = 8.482 Å
Mg ×2 at 0.5000 0.0000 0.0000; neighbours 6 O at 2.01–2.13 Å
Mg ×2 at 0.5000 0.0000 0.5000; neighbours 6 O at 1.99–2.13 Å
Mg ×1 at 0.0000 0.0000 0.0000; neighbours 6 O at 2.09–2.12 Å
Mg ×1 at 0.0000 0.0000 0.5000; neighbours 6 O at 2.09–2.12 Å
Mg ×8 at 0.5000 0.7546 0.2502; neighbours 6 O at 2.07–2.15 Å
Mg ×8 at 0.0000 0.7504 0.2501; neighbours 6 O at 2.11 Å
Mg ×4 at 0.7523 0.7523 0.0000; neighbours 6 O at 2.09–2.13 Å
Mg ×4 at 0.7525 0.7525 0.5000; neighbours 6 O at 2.09–2.13 Å
Nb ×1 at 0.5000 0.5000 0.0000; neighbours 6 O at 2.13–2.21 Å
Cd ×1 at 0.5000 0.5000 0.5000; neighbours 6 O at 2.11–2.23 Å
O ×4 at 0.7623 0.5000 0.0000; neighbours 5 Mg at 2.01–2.13 Å, 1 Nb at 2.21 Å
O ×4 at 0.7645 0.5000 0.5000; neighbours 5 Mg at 1.99–2.13 Å, 1 Cd at 2.23 Å
O ×4 at 0.7519 0.0000 0.0000; neighbours 6 Mg at 2.09–2.13 Å
O ×4 at 0.7524 0.0000 0.5000; neighbours 6 Mg at 2.09–2.13 Å
O ×8 at 0.7495 0.7495 0.2500; neighbours 6 Mg at 2.11 Å
O ×2 at 0.5000 0.5000 0.2509; neighbours 1 Cd at 2.11 Å, 1 Nb at 2.13 Å, 4 Mg at 2.15 Å
O ×4 at 0.5000 0.0000 0.2494; neighbours 6 Mg at 2.07–2.13 Å
O ×2 at 0.0000 0.0000 0.2498; neighbours 6 Mg at 2.11–2.12 Å
Volume 604.6 Å³ per formula unit, formation energy -4387 kcal/mol
Same arrangement of atoms: SrMg30NiO32, KMg30TiO32, Mg30CrSnO32, Mg30HfSnO32

---

### MgNb2Te4Cl10O
Space group P1 (No. 1), 18 atoms in the conventional cell
Cell: a = 6.439 Å, b = 8.869 Å, c = 9.408 Å, α = 78.65 °, β = 83.98 °, γ = 71.62 °
Mg ×1 at 0.9499 0.6923 0.6726; neighbours 5 Cl at 2.40–2.48 Å
Nb ×1 at 0.5008 0.6391 0.6096; neighbours 1 O at 1.78 Å, 5 Cl at 2.44–2.69 Å
Nb ×1 at 0.4883 0.3529 0.3565; neighbours 1 O at 2.07 Å, 5 Cl at 2.29–2.38 Å
Te ×1 at 0.1855 0.9080 0.1767; neighbours 2 Te at 2.72 Å
Te ×1 at 0.0818 0.1892 0.9831; neighbours 2 Te at 2.72 Å
Te ×1 at 0.8895 0.8118 0.0608; neighbours 2 Te at 2.72–2.74 Å
Te ×1 at 0.7873 0.0931 0.8632; neighbours 2 Te at 2.73 Å
Cl ×1 at 0.4644 0.1702 0.2171; neighbours 1 Nb at 2.33 Å
Cl ×1 at 0.2777 0.5303 0.8068; neighbours 1 Mg at 2.46 Å, 1 Nb at 2.46 Å
Cl ×1 at 0.8475 0.2262 0.4120; neighbours 1 Nb at 2.29 Å
Cl ×1 at 0.1204 0.5159 0.3133; neighbours 1 Nb at 2.38 Å
Cl ×1 at 0.6008 0.5144 0.1549; neighbours 1 Nb at 2.34 Å
Cl ×1 at 0.3700 0.2119 0.5684; neighbours 1 Nb at 2.33 Å
Cl ×1 at 0.8558 0.4421 0.6857; neighbours 1 Mg at 2.46 Å, 1 Nb at 2.47 Å
Cl ×1 at 0.7153 0.8006 0.4605; neighbours 1 Nb at 2.44 Å, 1 Mg at 2.48 Å
Cl ×1 at 0.1677 0.8671 0.5731; neighbours 1 Mg at 2.40 Å, 1 Nb at 2.44 Å
Cl ×1 at 0.6062 0.7802 0.8076; neighbours 1 Mg at 2.41 Å, 1 Nb at 2.69 Å
O ×1 at 0.4798 0.5261 0.4782; neighbours 2 Nb at 1.78–2.07 Å
Volume 499.3 Å³ per formula unit, formation energy -518 kcal/mol

---

### Mg6HfCd
Space group Amm2 (No. 38), 16 atoms in the conventional cell
Cell: a = 4.978 Å, b = 6.226 Å, c = 11.182 Å
Hf ×2 at 0.0000 0.5000 0.1736; neighbours 10 Mg at 3.04–3.22 Å, 2 Cd at 3.11 Å
Mg ×4 at 0.0000 0.2507 0.4215; neighbours 8 Mg at 3.07–3.13 Å, 2 Cd at 3.13–3.27 Å, 2 Hf at 3.18–3.22 Å
Mg ×4 at 0.5000 0.7428 0.0820; neighbours 8 Mg at 3.02–3.26 Å, 2 Hf at 3.09 Å, 2 Cd at 3.10 Å
Mg ×2 at 0.5000 0.0000 0.3241; neighbours 2 Cd at 3.06 Å, 10 Mg at 3.11–3.26 Å
Mg ×2 at 0.5000 0.5000 0.3303; neighbours 2 Hf at 3.04 Å, 10 Mg at 3.11–3.24 Å
Cd ×2 at 0.0000 0.0000 0.1650; neighbours 10 Mg at 3.06–3.27 Å, 2 Hf at 3.11 Å
Volume 173.3 Å³ per formula unit, formation energy 11 kcal/mol